## CN2 polymorphs (calculated, ±7 meV/atom)

1) I-4m2, 17.8 Å³ per formula unit, relative energy 350 meV/atom
   C: 4 N at 1.47 Å
   N: 1 N at 1.34 Å, 2 C at 1.47 Å
2) Pbca, 53.1 Å³ per formula unit, relative energy 815 meV/atom
   C: 2 N at 1.23 Å
   N: 1 C at 1.23 Å
   N: 1 C at 1.23 Å
3) P-42_1m, 22.7 Å³ per formula unit, relative energy 0 meV/atom
   C: 4 N at 1.46 Å
   N: 1 N at 1.44 Å, 2 C at 1.46 Å
4) P-3m1, 22.8 Å³ per formula unit, relative energy 211 meV/atom
   C: 3 N at 1.45 Å, 1 C at 1.57 Å
   N: 3 N at 1.52 Å
   N: 3 C at 1.45 Å
5) I-42d, 17.6 Å³ per formula unit, relative energy 162 meV/atom
   C: 4 N at 1.47 Å
   N: 1 N at 1.36 Å, 2 C at 1.47 Å
6) Cmc2_1, 17.8 Å³ per formula unit, relative energy 321 meV/atom
   C: 4 N at 1.44–1.49 Å
   N: 1 N at 1.35 Å, 2 C at 1.44–1.49 Å
   N: 1 N at 1.35 Å, 2 C at 1.48 Å


## CN2S polymorphs (±3 kJ/mol)

A) Pc, 73.6 Å³ per formula unit, energy above the lowest 263.6 kJ/mol
   C: 1 N at 1.22 Å, 1 S at 1.57 Å
   S: 1 C at 1.57 Å
   N: 1 N at 1.19 Å, 0 to 1 C at 1.22 Å

B) P1, 60.0 Å³ per formula unit, energy above the lowest 118.4 kJ/mol
   C: 2 N at 1.23 Å
   S: 2 N at 1.70 Å
   N: 1 C at 1.23 Å, 1 S at 1.70 Å

C) Pnma, 47.4 Å³ per formula unit, energy above the lowest 226.7 kJ/mol
   C: 2 N at 1.34 Å, 2 S at 1.80–2.05 Å
   S: 2 N at 1.73 Å, 2 C at 1.80–2.05 Å
   N: 1 C at 1.34 Å, 1 S at 1.73 Å

D) P2_1/c, 70.6 Å³ per formula unit, energy above the lowest 247.0 kJ/mol
   C: 1 N at 1.16 Å, 1 S at 1.91 Å
   S: 1 N at 1.46 Å, 1 C at 1.91 Å
   N: 0 to 1 S at 1.46 Å, 0 to 1 C at 1.16 Å

E) P2_1/c, 57.8 Å³ per formula unit, energy above the lowest 0.0 kJ/mol
   C: 2 N at 1.34 Å, 1 C at 1.43 Å
   S: 2 N at 1.61 Å
   N: 1 C at 1.34 Å, 1 S at 1.61 Å

F) P2_1/c, 71.5 Å³ per formula unit, energy above the lowest 244.1 kJ/mol
   C: 1 N at 1.16 Å, 1 S at 1.90 Å
   S: 1 N at 1.46 Å, 1 C at 1.90 Å
   N: 0 to 1 S at 1.46 Å, 0 to 1 C at 1.16 Å

G) P2_1/c, 72.4 Å³ per formula unit, energy above the lowest 238.8 kJ/mol
   C: 1 N at 1.16 Å, 1 S at 1.94 Å
   S: 1 N at 1.46 Å, 1 C at 1.94 Å
   N: 0 to 1 S at 1.46 Å, 0 to 1 C at 1.16 Å


## CNSF5 polymorphs (±1.2 kcal/mol)

1) Pnma, 109.8 Å³ per formula unit, energy above the lowest 0.0 kcal/mol; a = 9.417 Å, b = 5.839 Å, c = 7.984 Å
   C (0.359, 0.250, 0.515): 1 N at 1.15 Å, 1 S at 1.76 Å
   S (0.190, 0.250, 0.422): 5 F at 1.56 Å, 1 C at 1.76 Å
   N (0.970, 0.250, 0.923): 1 C at 1.15 Å
   F (0.121, 0.250, 0.600): 1 S at 1.56 Å
   F (0.040, 0.250, 0.341): 1 S at 1.56 Å
   F (0.259, 0.250, 0.243): 1 S at 1.57 Å
   F (0.310, 0.018, 0.921): 1 S at 1.56 Å

2) Pnma, 111.8 Å³ per formula unit, energy above the lowest 16.4 kcal/mol; a = 9.703 Å, b = 5.852 Å, c = 7.878 Å
   C (0.050, 0.750, 0.062): 1 N at 1.18 Å
   S (0.680, 0.250, 0.084): 5 F at 1.56 Å, 1 N at 1.68 Å
   N (0.339, 0.250, 0.502): 1 C at 1.18 Å, 1 S at 1.68 Å
   F (0.967, 0.750, 0.663): 1 S at 1.56 Å
   F (0.180, 0.516, 0.416): 1 S at 1.56 Å
   F (0.116, 0.250, 0.597): 1 S at 1.56 Å
   F (0.756, 0.750, 0.765): 1 S at 1.56 Å


## CSbP3N3Cl15 polymorphs (±15 kJ/mol)

a) P-1, 594.4 Å³ per formula unit, energy above the lowest 355.3 kJ/mol; a = 8.702 Å, b = 10.022 Å, c = 14.066 Å, α = 85.3 °, β = 80.9 °, γ = 79.4 °
   Sb: 3 Cl at 2.33–2.36 Å
   P: 1 N at 1.55–1.66 Å, 2 to 3 Cl at 1.97–2.12 Å
   C: 3 N at 1.31–1.37 Å
   N: 1 C at 1.31–1.37 Å, 1 P at 1.55–1.66 Å
   Cl: 0 to 1 Sb at 2.33–2.36 Å, 0 to 1 P at 1.97–2.12 Å, 0 to 1 Cl at 2.00 Å
b) P-1, 565.4 Å³ per formula unit, energy above the lowest 0.0 kJ/mol; a = 8.912 Å, b = 10.147 Å, c = 12.918 Å, α = 84.8 °, β = 88.4 °, γ = 76.4 °
   Sb: 6 Cl at 2.36–2.39 Å
   P: 1 N at 1.56 Å, 3 Cl at 1.95–1.98 Å
   C: 3 N at 1.33 Å
   N: 1 C at 1.33 Å, 1 P at 1.56 Å
   Cl: 0 to 1 Sb at 2.36–2.39 Å, 0 to 1 P at 1.95–1.98 Å